## Mixtures of solids and their lowest-energy products at 0 K (computed)

TbCl3 + CuCl2: no products of lower energy found

Ce2O3 + Tl: no products of lower energy found

3 Tl2Te3 + 9 Cu -> Tl2Te + 3 Cu2TlTe2 + Cu3TlTe2
Formation energies (kcal/mol): Tl2Te3 -19.4; Cu 0.0; Tl2Te -17.5; Cu2TlTe2 -24.7; Cu3TlTe2 -25.7.
ΔE = 1×(-17.5) + 3×(-24.7) + 1×(-25.7) − 3×(-19.4) − 9×(0.0) ≈ -59 ± 20 kcal/mol

NaBr + Au: no products of lower energy found

2 FeBr3 + 3 Pb -> 2 Fe + 3 PbBr2
Formation energies (kcal/mol): FeBr3 -60; Pb 0; Fe 0; PbBr2 -63.
ΔE = 2×(0) + 3×(-63) − 2×(-60) − 3×(0) = -69 ± 5 kcal/mol

3 Np2Se5 + 10 Dy -> Np + 10 DySe + 5 NpSe
Formation energies (kcal/mol): Np2Se5 -227.1; Dy 0.0; Np 0.0; DySe -94.6; NpSe -75.5.
ΔE = 1×(0.0) + 10×(-94.6) + 5×(-75.5) − 3×(-227.1) − 10×(0.0) ≈ -642 ± 30 kcal/mol

MoF6 + 2 Nd -> Mo + 2 NdF3
Formation energies (kcal/mol): MoF6 -388; Nd 0; Mo 0; NdF3 -406.
ΔE = 1×(0) + 2×(-406) − 1×(-388) − 2×(0) = -424 ± 4 kcal/mol

Tm2S3 + Tc: no products of lower energy found


3 FeI2 + 2 Cr = 3 Fe + 2 CrI3   -111 ± 20 kJ/mol
RbBr + Tl: no products of lower energy found
Y2S3 + 3 Ba = 2 Y + 3 BaS   -245 ± 30 kJ/mol
TaI5 + BeI2: no products of lower energy found
Sm2S3 + Sb2S3: no products of lower energy found
PbO2 + 2 Sr = Pb + 2 SrO   -915 ± 10 kJ/mol
SbF3 + FeF2: no products of lower energy found
SnI2 + NaI: no products of lower energy found


3 OsS2 + 4 Nd ⟶ 3 Os + 2 Nd2S3   −1919 ± 40 kJ/mol
DyN + Pr: no products of lower energy found
CaCl2 + Tm: no products of lower energy found


AsCl5 + RhCl3: no products of lower energy found
Bi2S3 + TiS2: no products of lower energy found


NaBr + Co: no products of lower energy found

NiTe + Os: no products of lower energy found

SnO2 + WO2: no products of lower energy found

PmBr3 + HoBr3: no products of lower energy found

ErF3 + Gd: no products of lower energy found

HoI3 + TlI3: no products of lower energy found


Er2Te3 + Rb2Te: no products of lower energy found

Zr3N4 + Mg3N2 -> 3 MgZrN2
Formation energies (kJ/mol): Zr3N4 -1137.0; Mg3N2 -437.5; MgZrN2 -594.3.
ΔE = 3×(-594.3) − 1×(-1137.0) − 1×(-437.5) ≈ -208 ± 40 kJ/mol

RuTe2 + MgTe: no products of lower energy found